## Crystal structures (calculated, machine-learned potential, ±1.2 kcal/mol per atom)

Li2MnSi3O8
Space group P2_1 (No. 4), 28 atoms in the conventional cell
Cell: a = 5.139 Å, b = 9.649 Å, c = 6.881 Å, β = 91.03 °
Li ×2 at 0.9349 0.9018 0.7506; neighbours 4 O at 1.90–2.21 Å
Li ×2 at 0.3952 0.6482 0.2768; neighbours 3 O at 1.83–2.02 Å
Mn ×2 at 0.8981 0.8115 0.2689; neighbours 4 O at 1.99–2.04 Å
Si ×2 at 0.4978 0.6748 0.7333; neighbours 4 O at 1.60–1.66 Å
Si ×2 at 0.9935 0.0826 0.0324; neighbours 4 O at 1.58–1.65 Å
Si ×2 at 0.6040 0.4076 0.5276; neighbours 4 O at 1.59–1.68 Å
O ×2 at 0.9439 0.1268 0.8097; neighbours 1 Si at 1.61 Å, 2 Li at 1.84–2.21 Å, 1 Mn at 2.04 Å
O ×2 at 0.2125 0.6579 0.8206; neighbours 2 Si at 1.60–1.65 Å
O ×2 at 0.2804 0.1381 0.1085; neighbours 2 Si at 1.60–1.65 Å
O ×2 at 0.0255 0.4192 0.9693; neighbours 1 Si at 1.58 Å, 1 Li at 1.94 Å, 1 Mn at 1.99 Å
O ×2 at 0.4539 0.3370 0.3323; neighbours 2 Si at 1.65–1.68 Å, 1 Li at 2.16 Å
O ×2 at 0.5067 0.8279 0.2896; neighbours 1 Si at 1.59 Å, 1 Li at 1.83 Å, 1 Mn at 2.03 Å
O ×2 at 0.4829 0.0746 0.4625; neighbours 2 Si at 1.66 Å, 1 Li at 2.02 Å
O ×2 at 0.9079 0.3921 0.4963; neighbours 1 Si at 1.59 Å, 1 Li at 1.90 Å, 1 Mn at 2.04 Å
Volume 170.6 Å³ per formula unit, formation energy -911 kcal/mol

---

MnH20C2N6S2O12
Space group P-1 (No. 2), 43 atoms in the conventional cell
Cell: a = 6.287 Å, b = 6.428 Å, c = 9.753 Å, α = 89.99 °, β = 82.64 °, γ = 69.84 °
Mn ×1 at 0.5000 0.5000 0.5000; neighbours 6 O at 2.16–2.20 Å
H ×2 at 0.6805 0.0614 0.3891; neighbours 1 O at 0.98 Å
H ×2 at 0.4155 0.1221 0.3950; neighbours 1 O at 0.97 Å
H ×2 at 0.8921 0.5812 0.3689; neighbours 1 O at 0.98 Å
H ×2 at 0.9570 0.3198 0.3736; neighbours 1 O at 0.98 Å
H ×2 at 0.8008 0.8208 0.1656; neighbours 1 N at 1.01 Å
H ×2 at 0.7495 0.9638 0.0162; neighbours 1 N at 1.01 Å
H ×2 at 0.6637 0.5582 0.8231; neighbours 1 N at 1.01 Å
H ×2 at 0.7020 0.8129 0.8245; neighbours 1 N at 1.01 Å
H ×2 at 0.7505 0.4702 0.1740; neighbours 1 N at 1.01 Å
H ×2 at 0.7546 0.3428 0.0129; neighbours 1 N at 1.01 Å
C ×2 at 0.7228 0.6648 0.0082; neighbours 3 N at 1.33 Å
S ×2 at 0.8385 0.1451 0.7148; neighbours 4 O at 1.47–1.48 Å
N ×2 at 0.7316 0.8405 0.0760; neighbours 2 H at 1.01 Å, 1 C at 1.33 Å
N ×2 at 0.6951 0.6781 0.8753; neighbours 2 H at 1.01 Å, 1 C at 1.33 Å
N ×2 at 0.7369 0.4791 0.0718; neighbours 2 H at 1.01 Å, 1 C at 1.33 Å
O ×2 at 0.5343 0.1840 0.4048; neighbours 2 H at 0.97 Å, 1 Mn at 2.16 Å
O ×2 at 0.8299 0.4608 0.3753; neighbours 2 H at 0.98 Å, 1 Mn at 2.20 Å
O ×2 at 0.8048 0.1331 0.8658; neighbours 1 S at 1.47 Å
O ×2 at 0.8250 0.9450 0.6485; neighbours 1 S at 1.47 Å
O ×2 at 0.6597 0.3456 0.6750; neighbours 1 S at 1.48 Å, 1 Mn at 2.16 Å
O ×2 at 0.0652 0.1641 0.6700; neighbours 1 S at 1.48 Å
Volume 366.6 Å³ per formula unit, formation energy -919 kcal/mol

---

RhPtCd2
Space group Fm-3m (No. 225), 16 atoms in the conventional cell
Cell: a = 6.381 Å
Cd ×8 at 0.7500 0.2500 0.7500; neighbours 4 Pt at 2.76 Å, 4 Rh at 2.76 Å, 6 Cd at 3.19 Å
Pt ×4 at 0.0000 0.0000 0.0000; neighbours 8 Cd at 2.76 Å, 6 Rh at 3.19 Å
Rh ×4 at 0.5000 0.5000 0.5000; neighbours 8 Cd at 2.76 Å, 6 Pt at 3.19 Å
Volume 65.0 Å³ per formula unit, formation energy -25 kcal/mol
Same arrangement of atoms: Ti2TcZn, MgTiNi2, MnPd2Cu, MgPdAu2

---

NaPdZr2F11
Space group C2/m (No. 12), 30 atoms in the conventional cell
Cell: a = 9.226 Å, b = 6.842 Å, c = 7.812 Å, β = 115.87 °
Na ×2 at 0.0000 0.0000 0.5000; neighbours 8 F at 2.21–2.73 Å
Zr ×4 at 0.0005 0.5000 0.2690; neighbours 7 F at 1.95–2.14 Å
Pd ×2 at 0.0000 0.0000 0.0000; neighbours 6 F at 2.15 Å
F ×8 at 0.9908 0.2109 0.1994; neighbours 1 Zr at 2.04 Å, 1 Pd at 2.15 Å, 1 Na at 2.73 Å
F ×2 at 0.0000 0.5000 0.0000; neighbours 2 Zr at 2.10 Å
F ×4 at 0.0000 0.6676 0.5000; neighbours 2 Zr at 2.14 Å, 1 Na at 2.27 Å
F ×4 at 0.2410 0.5000 0.8482; neighbours 1 Zr at 2.01 Å, 1 Pd at 2.15 Å
F ×4 at 0.2354 0.5000 0.3915; neighbours 1 Zr at 1.95 Å, 1 Na at 2.21 Å
Volume 221.8 Å³ per formula unit, formation energy -1150 kcal/mol

---

GdTa3O9
Space group P-1 (No. 2), 52 atoms in the conventional cell
Cell: a = 5.438 Å, b = 9.566 Å, c = 13.268 Å, α = 90.22 °, β = 90.18 °, γ = 90.49 °
Gd ×2 at 0.7451 0.9219 0.9219; neighbours 12 O at 2.31–3.13 Å
Gd ×2 at 0.7509 0.5798 0.5815; neighbours 12 O at 2.31–3.17 Å
Ta ×2 at 0.2400 0.0897 0.3385; neighbours 6 O at 1.93–2.00 Å
Ta ×2 at 0.2465 0.7388 0.0063; neighbours 6 O at 1.87–2.14 Å
Ta ×2 at 0.2572 0.4158 0.6792; neighbours 6 O at 1.87–2.09 Å
Ta ×2 at 0.7413 0.9180 0.1795; neighbours 6 O at 1.89–2.09 Å
Ta ×2 at 0.7520 0.5876 0.8369; neighbours 6 O at 1.95–1.99 Å
Ta ×2 at 0.7468 0.2396 0.5077; neighbours 6 O at 1.88–2.16 Å
O ×2 at 0.3256 0.5719 0.5757; neighbours 2 Ta at 2.06–2.16 Å, 3 Gd at 2.31–3.13 Å
O ×2 at 0.3060 0.2648 0.2615; neighbours 2 Ta at 1.95–2.00 Å, 2 Gd at 2.58–3.02 Å
O ×2 at 0.3209 0.9328 0.9318; neighbours 2 Ta at 2.09–2.14 Å, 3 Gd at 2.31–3.13 Å
O ×2 at 0.5236 0.0141 0.2653; neighbours 2 Ta at 1.89–1.97 Å, 1 Gd at 2.95 Å
O ×2 at 0.5393 0.6885 0.9339; neighbours 2 Ta at 1.93–1.99 Å, 1 Gd at 2.49 Å
O ×2 at 0.5477 0.3433 0.6074; neighbours 2 Ta at 1.98 Å, 2 Gd at 2.53–3.08 Å
O ×2 at 0.9789 0.8633 0.0637; neighbours 2 Ta at 2.04–2.08 Å, 2 Gd at 2.34–2.54 Å
O ×2 at 0.9605 0.5115 0.7282; neighbours 2 Ta at 1.97 Å, 1 Gd at 2.35 Å
O ×2 at 0.9766 0.1997 0.4007; neighbours 2 Ta at 1.93–1.97 Å, 1 Gd at 2.58 Å
O ×2 at 0.1883 0.9214 0.4157; neighbours 2 Ta at 1.88–1.93 Å
O ×2 at 0.1851 0.5735 0.0768; neighbours 2 Ta at 1.87–1.96 Å
O ×2 at 0.1853 0.2404 0.7418; neighbours 2 Ta at 1.89–1.91 Å
O ×2 at 0.0082 0.7071 0.8988; neighbours 2 Ta at 1.94–1.97 Å, 1 Gd at 2.53 Å
O ×2 at 0.0204 0.3667 0.5598; neighbours 2 Ta at 2.03–2.09 Å, 2 Gd at 2.31–2.54 Å
O ×2 at 0.0342 0.0281 0.2243; neighbours 2 Ta at 1.97–1.99 Å, 1 Gd at 2.33 Å
O ×2 at 0.5408 0.1648 0.8923; neighbours 2 Ta at 1.96–1.99 Å, 2 Gd at 2.61–3.03 Å
O ×2 at 0.5515 0.8201 0.5567; neighbours 2 Ta at 1.91–1.98 Å, 1 Gd at 2.57 Å
O ×2 at 0.5398 0.5057 0.2210; neighbours 2 Ta at 1.87–1.97 Å, 1 Gd at 3.17 Å
Volume 172.5 Å³ per formula unit, formation energy -978 kcal/mol

---

CsSmMo2O8
Space group Pccm (No. 49), 24 atoms in the conventional cell
Cell: a = 5.078 Å, b = 9.425 Å, c = 8.081 Å
Cs ×2 at 0.0000 0.0000 0.7500; neighbours 12 O at 3.07–3.97 Å
Sm ×2 at 0.0000 0.5000 0.7500; neighbours 8 O at 2.34–2.48 Å
Mo ×4 at 0.5225 0.6981 0.0000; neighbours 5 O at 1.71–2.72 Å
O ×4 at 0.2560 0.5650 0.0000; neighbours 2 Mo at 1.85–2.72 Å, 2 Sm at 2.48 Å
O ×8 at 0.2638 0.6935 0.6739; neighbours 1 Mo at 1.78 Å, 1 Sm at 2.34 Å, 1 Cs at 3.24 Å
O ×4 at 0.3780 0.8625 0.0000; neighbours 1 Mo at 1.71 Å, 4 Cs at 3.07–3.97 Å
Volume 193.4 Å³ per formula unit, formation energy -708 kcal/mol

---

TbCuGe
Space group P-3m1 (No. 164), 6 atoms in the conventional cell
Cell: a = 4.297 Å, c = 7.317 Å
Tb ×2 at 0.0000 0.0000 0.2397; neighbours 6 Cu at 3.01–3.07 Å, 6 Ge at 3.02–3.25 Å, 8 Tb at 3.51–4.30 Å
Cu ×2 at 0.3333 0.6667 0.0066; neighbours 3 Cu at 2.48 Å, 6 Tb at 3.01–3.07 Å
Ge ×2 at 0.6667 0.3333 0.5258; neighbours 3 Ge at 2.51 Å, 6 Tb at 3.02–3.25 Å
Volume 58.5 Å³ per formula unit, formation energy -28 kcal/mol
Same arrangement of atoms: YCuGe, ErCuGe, DyCuGe, LaAgSn

---

Mg3CrN3
Space group Cmcm (No. 63), 28 atoms in the conventional cell
Cell: a = 6.989 Å, b = 11.694 Å, c = 4.335 Å
Mg ×8 at 0.7557 0.4120 0.7500; neighbours 4 N at 2.08–2.17 Å
Mg ×4 at 0.0000 0.1693 0.7500; neighbours 4 N at 2.14–2.17 Å
Cr ×4 at 0.0000 0.3364 0.2500; neighbours 3 N at 1.76–1.84 Å
N ×8 at 0.7778 0.4068 0.2500; neighbours 1 Cr at 1.76 Å, 4 Mg at 2.12–2.17 Å
N ×4 at 0.0000 0.1786 0.2500; neighbours 1 Cr at 1.84 Å, 4 Mg at 2.08–2.17 Å
Volume 88.6 Å³ per formula unit, formation energy -107 kcal/mol